## Polymorphs of Ba4Nb2O9 (calculated, from a machine-learned potential, ±7 meV/atom)

A) P-3m1, 249.2 Å³ per formula unit, relative energy 24 meV/atom; a = 5.896 Å, c = 8.277 Å
   Ba (0.000, 0.000, 0.500): 6 O at 2.57 Å
   Ba (0.000, 0.000, 0.000): 12 O at 2.89–2.95 Å
   Ba (0.333, 0.667, 0.745): 9 O at 2.71–2.95 Å
   Nb (0.333, 0.667, 0.162): 6 O at 1.88–2.17 Å
   O (0.174, 0.826, 0.275): 1 Nb at 1.88 Å, 4 Ba at 2.57–2.95 Å
   O (0.500, 0.000, 0.000): 2 Nb at 2.17 Å, 4 Ba at 2.71–2.95 Å
B) P6_3/m, 260.8 Å³ per formula unit, relative energy 0 meV/atom; a = 6.045 Å, c = 16.484 Å
   Ba (0.000, 0.000, 0.750): 12 O at 2.75–3.31 Å
   Ba (0.667, 0.333, 0.635): 9 O at 2.66–3.45 Å
   Ba (0.000, 0.000, 0.500): 6 O at 2.61 Å
   Nb (0.667, 0.333, 0.341): 6 O at 1.88–2.15 Å
   O (0.526, 0.958, 0.750): 2 Nb at 2.15 Å, 4 Ba at 2.74–3.31 Å
   O (0.111, 0.353, 0.609): 1 Nb at 1.88 Å, 4 Ba at 2.61–3.45 Å

* * *

## Polymorphs of Ba4Nb3Se12 (±3 kcal/mol)

A) C2, 502.1 Å³ per formula unit, relative energy 0.0 kcal/mol; a = 16.821 Å, b = 7.041 Å, c = 11.767 Å, β = 133.9 °
   Ba: 12 Se at 3.39–3.81 Å
   Nb: 6 Se at 2.37–2.91 Å
   Se: 1 to 2 Nb at 2.37–2.91 Å, 4 Ba at 3.39–3.81 Å
B) P1, 528.5 Å³ per formula unit, relative energy 5.0 kcal/mol; a = 6.055 Å, b = 6.898 Å, c = 12.665 Å, α = 89.6 °, β = 88.3 °, γ = 88.4 °
   Ba: 10 to 12 Se at 3.22–4.29 Å
   Nb: 6 Se at 2.35–3.51 Å
   Se: 1 to 2 Nb at 2.35–3.51 Å, 3 to 4 Ba at 3.22–4.29 Å, 0 to 1 Se at 2.39 Å

* * *

## Polymorphs of Ba4OF6 (±1.7 kcal/mol)

A) P6_3mc, 217.8 Å³ per formula unit, relative energy 11.1 kcal/mol; a = 8.765 Å, c = 6.548 Å
   Ba (0.817, 0.633, 0.481): 1 O at 2.39 Å, 7 F at 2.64–3.15 Å
   Ba (0.667, 0.333, 0.966): 1 O at 2.44 Å, 9 F at 2.63–3.42 Å
   O (0.667, 0.333, 0.594): 4 Ba at 2.39–2.44 Å
   F (0.851, 0.701, 0.886): 4 Ba at 2.64–2.84 Å
   F (0.533, 0.467, 0.222): 6 Ba at 2.63–3.42 Å

B) P4_2/nmc, 232.5 Å³ per formula unit, relative energy 0.0 kcal/mol; a = 8.653 Å, c = 6.212 Å; origin choice 2
   Ba (0.250, 0.004, 0.043): 1 O at 2.54 Å, 6 F at 2.61–2.73 Å
   O (0.750, 0.250, 0.750): 4 Ba at 2.54 Å
   F (0.972, 0.028, 0.250): 4 Ba at 2.66–2.73 Å
   F (0.250, 0.250, 0.286): 4 Ba at 2.61–2.66 Å